## Li5VF8 polymorphs (calculated, machine-learned potential, ±2 kcal/mol)

A) Immm, 136.6 Å³ per formula unit, relative energy 3.4 kcal/mol; a = 5.602 Å, b = 5.764 Å, c = 8.460 Å
   Li: 6 F at 1.94–2.12 Å
   V: 6 F at 1.89–1.97 Å
   F: 0 to 1 V at 1.89–1.97 Å, 3 to 5 Li at 1.94–2.12 Å

B) P2_1/c, 134.0 Å³ per formula unit, relative energy 3.8 kcal/mol; a = 7.547 Å, b = 7.458 Å, c = 10.872 Å, β = 118.9 °
   Li: 4 to 6 F at 1.85–2.31 Å
   V: 7 F at 1.93–2.07 Å
   F: 2 to 5 Li at 1.85–2.31 Å, 0 to 2 V at 1.93–2.07 Å

C) Cmmm, 136.4 Å³ per formula unit, relative energy 0.0 kcal/mol; a = 5.637 Å, b = 8.333 Å, c = 5.809 Å
   Li: 6 F at 1.92–2.13 Å
   V: 6 F at 1.90–1.96 Å
   F: 0 to 1 V at 1.90–1.96 Å, 3 to 5 Li at 1.92–2.13 Å

## Li5VP2O8F2 polymorphs (±7 meV/atom)

1) P2_1/c, 174.8 Å³ per formula unit, energy above the lowest 0 meV/atom; a = 6.334 Å, b = 10.709 Å, c = 10.307 Å, β = 90.1 °
   Li: 4 O at 1.93–2.34 Å, 0 to 2 F at 1.86–2.36 Å
   V: 4 O at 1.94–1.99 Å, 2 F at 1.98 Å
   P: 4 O at 1.51–1.56 Å
   O: 1 P at 1.51–1.56 Å, 0 to 1 V at 1.94–1.99 Å, 2 to 3 Li at 1.93–2.34 Å
   F: 3 Li at 1.86–2.36 Å, 1 V at 1.98 Å
2) P-3, 184.6 Å³ per formula unit, energy above the lowest 29 meV/atom; a = 9.784 Å, c = 6.682 Å
   Li: 3 to 4 O at 1.86–2.35 Å, 0 to 3 F at 1.87–2.34 Å
   V: 4 O at 1.90–2.07 Å, 2 F at 2.01 Å
   P: 4 O at 1.52–1.55 Å
   O: 1 P at 1.52–1.55 Å, 1 to 3 Li at 1.86–2.35 Å, 0 to 1 V at 1.90–2.07 Å
   F: 4 Li at 1.87–2.34 Å, 1 V at 2.01 Å

## Li6B4O9 polymorphs

1) P-1, 185.8 Å³ per formula unit, energy above the lowest 68 meV/atom; a = 6.530 Å, b = 6.993 Å, c = 8.412 Å, α = 94.2 °, β = 100.2 °, γ = 98.9 °
   Li: 4 to 5 O at 1.83–2.30 Å
   B: 3 O at 1.32–1.44 Å
   O: 1 to 2 B at 1.32–1.44 Å, 1 to 4 Li at 1.83–2.30 Å

2) P2_1/c, 174.0 Å³ per formula unit, energy above the lowest 0 meV/atom; a = 3.290 Å, b = 23.247 Å, c = 9.504 Å, β = 106.8 °
   Li: 4 to 5 O at 1.87–2.39 Å
   B: 3 O at 1.33–1.43 Å
   O: 1 to 2 B at 1.33–1.43 Å, 1 to 4 Li at 1.87–2.39 Å